## Crystal structures of Tm2GeO5 (computed, machine-learned potential, ±5 kJ/mol)

a) C2/c, 93.8 Å³ per formula unit, energy above the lowest 75.4 kJ/mol; a = 10.740 Å, b = 5.171 Å, c = 7.187 Å, β = 109.9 °
   Tm (0.831, 0.535, 0.170): 7 O at 2.16–2.50 Å
   Ge (0.500, 0.500, 0.500): 6 O at 1.83–1.95 Å
   O (0.870, 0.240, 0.976): 1 Ge at 1.83 Å, 3 Tm at 2.20–2.50 Å
   O (0.854, 0.243, 0.396): 1 Ge at 1.95 Å, 3 Tm at 2.16–2.37 Å
   O (0.500, 0.358, 0.250): 2 Ge at 1.94 Å, 2 Tm at 2.39 Å
b) C2/c, 109.4 Å³ per formula unit, energy above the lowest 1.1 kJ/mol; a = 14.716 Å, b = 6.761 Å, c = 10.359 Å, β = 121.9 °
   Tm (0.464, 0.258, 0.533): 7 O at 2.17–2.68 Å
   Tm (0.638, 0.626, 0.838): 7 O at 2.18–3.18 Å
   Ge (0.815, 0.595, 0.692): 4 O at 1.73–1.76 Å
   O (0.484, 0.596, 0.603): 4 Tm at 2.17–2.37 Å
   O (0.295, 0.923, 0.555): 1 Ge at 1.74 Å, 2 Tm at 2.24 Å
   O (0.617, 0.297, 0.827): 1 Ge at 1.76 Å, 3 Tm at 2.24–2.68 Å
   O (0.696, 0.656, 0.677): 1 Ge at 1.73 Å, 2 Tm at 2.25–2.28 Å
   O (0.916, 0.508, 0.869): 1 Ge at 1.74 Å, 3 Tm at 2.26–3.18 Å
c) P2_1/c, 103.6 Å³ per formula unit, energy above the lowest 0.0 kJ/mol; a = 9.193 Å, b = 6.828 Å, c = 6.676 Å, β = 98.5 °
   Tm (0.030, 0.120, 0.729): 7 O at 2.19–2.52 Å
   Tm (0.349, 0.143, 0.481): 7 O at 2.19–2.42 Å
   Ge (0.300, 0.602, 0.484): 4 O at 1.72–1.78 Å
   O (0.108, 0.853, 0.973): 1 Ge at 1.78 Å, 3 Tm at 2.34–2.52 Å
   O (0.105, 0.380, 0.914): 4 Tm at 2.19–2.31 Å
   O (0.281, 0.067, 0.779): 1 Ge at 1.78 Å, 3 Tm at 2.23–2.42 Å
   O (0.402, 0.687, 0.987): 1 Ge at 1.72 Å, 2 Tm at 2.28–2.30 Å
   O (0.364, 0.427, 0.664): 1 Ge at 1.73 Å, 2 Tm at 2.19–2.28 Å

---

## Crystal structures of Tm2Mo2C3 (±7 meV/atom)

a) C2/m, 99.2 Å³ per formula unit, energy above the lowest 39 meV/atom; a = 11.257 Å, b = 3.325 Å, c = 5.589 Å, β = 108.5 °
   Tm (0.615, 0.000, 0.320): 5 C at 2.36–2.52 Å, 7 Mo at 3.14–3.40 Å, 6 Tm at 3.32–3.75 Å
   Mo (0.851, 0.000, 0.132): 4 C at 2.03–2.11 Å, 4 Mo at 2.83–3.32 Å, 7 Tm at 3.14–3.40 Å
   C (0.000, 0.000, 0.000): 2 Mo at 2.03 Å, 4 Tm at 2.48 Å
   C (0.768, 0.500, 0.246): 3 Mo at 2.10 Å, 3 Tm at 2.36–2.52 Å

b) C2/m, 98.5 Å³ per formula unit, energy above the lowest 0 meV/atom; a = 11.442 Å, b = 3.281 Å, c = 5.612 Å, β = 110.8 °
   Tm (0.389, 0.000, 0.672): 5 C at 2.40–2.47 Å, 7 Mo at 3.12–3.42 Å, 6 Tm at 3.28–3.69 Å
   Mo (0.154, 0.000, 0.830): 4 C at 2.06–2.16 Å, 4 Mo at 2.86–3.28 Å, 7 Tm at 3.12–3.42 Å
   C (0.248, 0.000, 0.238): 3 Mo at 2.10–2.16 Å, 3 Tm at 2.40–2.44 Å
   C (0.500, 0.500, 0.500): 2 Mo at 2.06 Å, 4 Tm at 2.47 Å

---

## Crystal structures of Tm2P4O13 (±12 kJ/mol)

1) P2_1/c, 258.9 Å³ per formula unit, energy above the lowest 30.8 kJ/mol; a = 9.127 Å, b = 8.652 Å, c = 13.843 Å, β = 108.7 °
   Tm: 7 O at 2.16–2.78 Å
   P: 4 O at 1.48–1.60 Å
   O: 1 to 2 P at 1.48–1.60 Å, 0 to 2 Tm at 2.16–2.78 Å
2) C222_1, 254.0 Å³ per formula unit, energy above the lowest 0.0 kJ/mol; a = 6.961 Å, b = 17.146 Å, c = 8.512 Å
   Tm: 7 O at 2.18–2.48 Å
   P: 4 O at 1.48–1.61 Å
   O: 1 to 2 P at 1.48–1.61 Å, 0 to 2 Tm at 2.18–2.48 Å
3) C2/c, 238.6 Å³ per formula unit, energy above the lowest 44.8 kJ/mol; a = 11.692 Å, b = 6.682 Å, c = 12.763 Å, β = 106.9 °
   Tm: 8 O at 2.18–2.60 Å
   P: 4 O at 1.48–1.59 Å
   O: 1 to 2 P at 1.48–1.59 Å, 0 to 2 Tm at 2.18–2.60 Å

---

## Crystal structures of Tm2S3 (±7 meV/atom)

A) Ia-3, 122.4 Å³ per formula unit, energy above the lowest 0 meV/atom; a = 12.513 Å
   Tm: 6 S at 2.68–2.72 Å
   S: 4 Tm at 2.68–2.72 Å

B) P2_1/m, 110.3 Å³ per formula unit, energy above the lowest 8 meV/atom; a = 10.820 Å, b = 3.872 Å, c = 11.108 Å, β = 108.6 °
   Tm: 6 to 8 S at 2.62–2.97 Å
   S: 4 to 5 Tm at 2.62–2.97 Å

C) R-3c, 120.4 Å³ per formula unit, energy above the lowest 10 meV/atom; a = 6.786 Å, c = 18.116 Å
   Tm: 6 S at 2.66–2.74 Å
   S: 4 Tm at 2.66–2.74 Å

D) I-42d, 102.6 Å³ per formula unit, energy above the lowest 49 meV/atom; a = 8.188 Å, c = 24.478 Å
   Tm: 8 S at 2.66–3.18 Å
   S: 5 to 6 Tm at 2.66–3.18 Å

---

## Crystal structures of Tm2Sb2O7 (±7 kJ/mol)

1) P1, 143.2 Å³ per formula unit, energy above the lowest 27.1 kJ/mol
   Tm: 7 to 8 O at 2.13–2.97 Å
   Sb: 3 to 6 O at 1.91–2.44 Å
   O: 0 to 3 Tm at 2.13–2.97 Å, 0 to 2 Sb at 1.91–2.44 Å

2) Ima2, 139.4 Å³ per formula unit, energy above the lowest 0.0 kJ/mol
   Tm: 7 to 8 O at 2.19–2.64 Å
   Sb: 4 to 6 O at 1.95–2.43 Å
   O: 1 to 2 Sb at 1.95–2.43 Å, 1 to 3 Tm at 2.19–2.64 Å

---

## Crystal structures of Tm2Se3 (±7 meV/atom)

1) I-42d, 117.0 Å³ per formula unit, relative energy 57 meV/atom
   Tm: 8 Se at 2.79–3.29 Å
   Tm: 8 Se at 2.81–3.12 Å
   Tm: 8 Se at 2.82–3.22 Å
   Se: 6 Tm at 2.81–3.29 Å
   Se: 5 Tm at 2.80–3.10 Å
   Se: 5 Tm at 2.79–3.12 Å
2) Fddd, 137.4 Å³ per formula unit, relative energy 0 meV/atom
   Tm: 6 Se at 2.80–2.83 Å
   Tm: 6 Se at 2.80–2.83 Å
   Se: 4 Tm at 2.82 Å
   Se: 4 Tm at 2.80–2.83 Å